## Crystal structures (computed, ±1.2 kcal/mol per atom)

Er2W3O12
Space group C2/c (No. 15), 68 atoms in the conventional cell
Cell: a = 7.539 Å, b = 11.212 Å, c = 11.193 Å, β = 109.28 °
Er ×8 at 0.3329 0.6232 0.9072; neighbours 8 O at 2.28–2.40 Å
W ×4 at 0.0000 0.8684 0.7500; neighbours 6 O at 1.76–2.83 Å
W ×8 at 0.1470 0.6086 0.5526; neighbours 5 O at 1.74–2.15 Å
O ×8 at 0.8700 0.7913 0.6053; neighbours 1 W at 1.81 Å, 2 Er at 2.35–2.40 Å
O ×8 at 0.0625 0.4626 0.4214; neighbours 2 W at 1.88–2.15 Å, 1 Er at 2.31 Å
O ×8 at 0.3290 0.4603 0.7784; neighbours 1 W at 1.76 Å, 1 Er at 2.32 Å
O ×8 at 0.3683 0.5485 0.5413; neighbours 1 W at 1.84 Å, 2 Er at 2.29–2.40 Å
O ×8 at 0.2236 0.6845 0.7015; neighbours 2 W at 1.79–2.83 Å, 1 Er at 2.28 Å
O ×8 at 0.0513 0.7178 0.4386; neighbours 1 W at 1.74 Å, 1 Er at 2.37 Å
Volume 223.3 Å³ per formula unit, formation energy -1102 kcal/mol

---

CaSe2O7
Space group P-1 (No. 2), 20 atoms in the conventional cell
Cell: a = 6.394 Å, b = 7.111 Å, c = 7.220 Å, α = 71.09 °, β = 69.07 °, γ = 76.46 °
Ca ×2 at 0.7758 0.7618 0.4702; neighbours 8 O at 2.37–2.71 Å
Se ×2 at 0.7430 0.3305 0.3271; neighbours 4 O at 1.60–1.75 Å
Se ×2 at 0.8188 0.8783 0.9092; neighbours 4 O at 1.60–1.82 Å
O ×2 at 0.9213 0.2931 0.0895; neighbours 2 Se at 1.75–1.82 Å
O ×2 at 0.6725 0.1127 0.4687; neighbours 1 Se at 1.62 Å, 2 Ca at 2.42–2.71 Å
O ×2 at 0.8943 0.4254 0.4053; neighbours 1 Se at 1.63 Å, 2 Ca at 2.48–2.51 Å
O ×2 at 0.9005 0.0919 0.7744; neighbours 1 Se at 1.61 Å, 1 Ca at 2.39 Å
O ×2 at 0.7012 0.8591 0.1495; neighbours 1 Se at 1.60 Å, 1 Ca at 2.38 Å
O ×2 at 0.6938 0.7840 0.8102; neighbours 1 Se at 1.60 Å, 1 Ca at 2.37 Å
O ×2 at 0.5214 0.4751 0.2878; neighbours 1 Se at 1.60 Å, 1 Ca at 2.59 Å
Volume 143.7 Å³ per formula unit, formation energy -313 kcal/mol

---

Ga4HCl6
Space group Pmn2_1 (No. 31), 44 atoms in the conventional cell
Cell: a = 14.106 Å, b = 9.293 Å, c = 8.018 Å
Ga ×4 at 0.7723 0.0934 0.0056; neighbours 1 H at 1.53 Å, 3 Cl at 2.22–2.23 Å
Ga ×2 at 0.0000 0.7629 0.7089
Ga ×4 at 0.2186 0.3378 0.6055
Ga ×2 at 0.0000 0.0603 0.2697
Ga ×2 at 0.0000 0.4263 0.0162; neighbours 3 Cl at 2.20–2.27 Å, 1 Ga at 2.41 Å
Ga ×2 at 0.0000 0.4869 0.3078; neighbours 3 Cl at 2.24 Å, 1 Ga at 2.41 Å
H ×4 at 0.7776 0.1625 0.8324; neighbours 1 Ga at 1.53 Å
Cl ×4 at 0.8632 0.8985 0.0381; neighbours 1 Ga at 2.23 Å
Cl ×4 at 0.6289 0.0084 0.0710; neighbours 1 Ga at 2.23 Å
Cl ×4 at 0.8084 0.2388 0.2154; neighbours 1 Ga at 2.22 Å
Cl ×2 at 0.0000 0.2041 0.9206; neighbours 1 Ga at 2.20 Å
Cl ×4 at 0.1237 0.5288 0.8802; neighbours 1 Ga at 2.27 Å
Cl ×2 at 0.0000 0.3160 0.5046; neighbours 1 Ga at 2.24 Å
Cl ×4 at 0.8756 0.6183 0.3931; neighbours 1 Ga at 2.24 Å
Volume 262.8 Å³ per formula unit, formation energy -255 kcal/mol

---

## Crystal structure (±0.05 eV/atom)

### Er2Zn17
Space group R-3m (No. 166), 57 atoms in the conventional cell
Cell: a = 8.895 Å, c = 13.051 Å
Er ×6 at 0.3333 0.6667 0.3318; neighbours 19 Zn at 3.06–3.42 Å, 1 Er at 4.31 Å
Zn ×18 at 0.1715 0.3430 0.1809; neighbours 9 Zn at 2.52–2.84 Å, 3 Er at 3.18–3.42 Å
Zn ×6 at 0.3333 0.6667 0.7668; neighbours 13 Zn at 2.61–2.96 Å, 1 Er at 3.06 Å
Zn ×9 at 0.8333 0.6667 0.1667; neighbours 10 Zn at 2.56–2.71 Å, 2 Er at 3.38 Å
Zn ×18 at 0.7010 0.0000 0.0000; neighbours 10 Zn at 2.56–2.96 Å, 2 Er at 3.13 Å
Volume 298.1 Å³ per formula unit, formation energy -0.236 eV/atom
Same arrangement of atoms: Y2Zn17, La2Zn17, Y2Co17, Pu2Zn17

---

## ErZnE (P6_3mc), E = Ga, In and Tl (±5 kJ/mol per atom)

compound	a (Å)	c (Å)	volume per formula unit (Å³)	formation energy from the elements (kJ/mol)
ErZnGa	4.359	7.022	57.8	-191
ErZnIn	4.573	7.155	64.8	-164
ErZnTl	4.598	7.213	66.0	-137

---

## Er2Zn17 polymorphs (±7 meV/atom)

A) P6_3/mmc, 298.1 Å³ per formula unit, energy above the lowest 0 meV/atom
   Er: 18 Zn at 3.10–3.43 Å, 2 Er at 4.35 Å
   Er: 20 Zn at 3.05–3.37 Å
   Zn: 13 Zn at 2.60–2.96 Å, 1 Er at 3.05 Å
   Zn: 10 Zn at 2.58–2.71 Å, 2 Er at 3.37 Å
   Zn: 10 Zn at 2.58–2.96 Å, 2 Er at 3.10–3.16 Å
   Zn: 9 Zn at 2.52–2.84 Å, 3 Er at 3.19–3.43 Å
B) R-3m, 298.1 Å³ per formula unit, energy above the lowest 0 meV/atom
   Er: 19 Zn at 3.06–3.42 Å, 1 Er at 4.31 Å
   Zn: 9 Zn at 2.52–2.84 Å, 3 Er at 3.18–3.42 Å
   Zn: 13 Zn at 2.61–2.96 Å, 1 Er at 3.06 Å
   Zn: 10 Zn at 2.56–2.71 Å, 2 Er at 3.38 Å
   Zn: 10 Zn at 2.56–2.96 Å, 2 Er at 3.13 Å